# Crystal structures of K4MgCu3F12 (calculated, from a machine-learned potential, ±3 kcal/mol)

1) Cmmm, 259.0 Å³ per formula unit, energy above the lowest 0.0 kcal/mol; a = 7.948 Å, b = 8.287 Å, c = 7.865 Å
   K: 12 F at 2.79–2.87 Å
   Mg: 6 F at 1.94–2.01 Å
   Cu: 6 F at 1.87–2.27 Å
   F: 1 to 2 Cu at 1.87–2.27 Å, 4 K at 2.79–2.87 Å, 0 to 1 Mg at 1.94–2.01 Å

2) Amm2, 257.3 Å³ per formula unit, energy above the lowest 4.8 kcal/mol; a = 3.932 Å, b = 7.975 Å, c = 16.410 Å
   K: 12 F at 2.74–2.97 Å
   Mg: 6 F at 1.93–2.05 Å
   Cu: 6 F at 1.87–2.22 Å
   F: 0 to 2 Cu at 1.87–2.22 Å, 0 to 2 Mg at 1.93–2.05 Å, 4 K at 2.74–2.97 Å

3) Im-3, 258.3 Å³ per formula unit, energy above the lowest 0.1 kcal/mol; a = 8.024 Å
   K: 12 F at 2.84 Å
   Mg: 6 F at 1.99 Å
   Cu: 6 F at 1.86–2.15 Å
   F: 1 to 2 Cu at 1.86–2.15 Å, 4 K at 2.84 Å, 0 to 1 Mg at 1.99 Å